Relaxed crystal structure (computed, machine-learned potential, ±0.7 kcal/mol per atom)

### MgCuTeO4
Space group P1 (No. 1), 7 atoms in the conventional cell
Cell: a = 3.175 Å, b = 5.678 Å, c = 6.062 Å, α = 112.44 °, β = 94.95 °, γ = 104.48 °
Mg ×1 at 0.9112 0.4853 0.4878
Cu ×1 at 0.3977 0.4602 0.9896
Te ×1 at 0.4760 0.9873 0.4809
O ×1 at 0.1429 0.8842 0.6877
O ×1 at 0.8088 0.3486 0.7625
O ×1 at 0.2732 0.2302 0.3756
O ×1 at 0.0022 0.6018 0.2120
Volume 95.7 Å³ per formula unit, formation energy -221 kcal/mol

* * *

Relaxed crystal structures (±0.03 eV/atom)

### MgCu3Te2O10
Space group P-1 (No. 2), 16 atoms in the conventional cell
Cell: a = 5.258 Å, b = 5.497 Å, c = 7.563 Å, α = 104.85 °, β = 107.12 °, γ = 98.49 °
Mg ×1 at 0.5000 0.5000 0.5000; neighbours 6 O at 2.01–2.25 Å
Cu ×1 at 0.5000 0.0000 0.0000; neighbours 6 O at 1.97–2.39 Å
Cu ×2 at 0.0965 0.2991 0.0989; neighbours 5 O at 1.95–2.34 Å
Te ×2 at 0.2785 0.8918 0.2949; neighbours 6 O at 1.87–2.04 Å
O ×2 at 0.9300 0.9218 0.1595; neighbours 1 Te at 1.87 Å, 3 Cu at 1.97–2.39 Å
O ×2 at 0.2948 0.7075 0.0477; neighbours 1 Te at 1.92 Å, 2 Cu at 1.97–2.02 Å
O ×2 at 0.6596 0.8695 0.4491; neighbours 2 Te at 1.94–2.04 Å, 1 Mg at 2.25 Å
O ×2 at 0.5624 0.8006 0.7593; neighbours 1 Te at 1.97 Å, 2 Cu at 2.01–2.03 Å, 1 Mg at 2.12 Å
O ×2 at 0.1628 0.5782 0.3379; neighbours 1 Te at 1.88 Å, 1 Cu at 1.95 Å, 1 Mg at 2.01 Å
Volume 196.0 Å³ per formula unit, formation energy -1.203 eV/atom

### MgCu3Te2O10
Space group P1 (No. 1), 16 atoms in the conventional cell
Cell: a = 5.138 Å, b = 5.445 Å, c = 7.825 Å, α = 107.10 °, β = 100.35 °, γ = 105.45 °
Mg ×1 at 0.5470 0.8232 0.4274; neighbours 4 O at 1.96–2.08 Å
Cu ×1 at 0.0094 0.4998 0.9950; neighbours 4 O at 1.90–2.01 Å
Cu ×1 at 0.6979 0.8603 0.8882; neighbours 5 O at 1.96–2.21 Å
Cu ×1 at 0.3096 0.1170 0.0915; neighbours 6 O at 1.97–2.40 Å
Te ×1 at 0.1038 0.6850 0.6963; neighbours 6 O at 1.88–1.99 Å
Te ×1 at 0.8981 0.3049 0.2918; neighbours 6 O at 1.88–2.05 Å
O ×1 at 0.0557 0.0180 0.8340; neighbours 1 Te at 1.92 Å, 2 Cu at 1.99–2.02 Å
O ×1 at 0.3337 0.6833 0.9188; neighbours 1 Te at 1.92 Å, 3 Cu at 1.96–2.40 Å
O ×1 at 0.1088 0.3348 0.5270; neighbours 2 Te at 1.90–1.99 Å
O ×1 at 0.2142 0.5176 0.2373; neighbours 1 Te at 1.92 Å, 2 Cu at 1.96–2.37 Å, 1 Mg at 2.00 Å
O ×1 at 0.4474 0.8614 0.6616; neighbours 1 Te at 1.88 Å, 1 Mg at 1.96 Å, 1 Cu at 2.00 Å
O ×1 at 0.5552 0.1034 0.3139; neighbours 1 Te at 1.88 Å, 1 Mg at 1.97 Å, 1 Cu at 1.99 Å
O ×1 at 0.8022 0.4912 0.7646; neighbours 1 Te at 1.89 Å, 2 Cu at 1.90–2.21 Å
O ×1 at 0.8675 0.6593 0.4586; neighbours 2 Te at 1.97–2.05 Å, 1 Mg at 2.08 Å
O ×1 at 0.6815 0.3260 0.0760; neighbours 1 Te at 1.90 Å, 2 Cu at 1.99 Å
O ×1 at 0.9555 0.9826 0.1514; neighbours 1 Te at 1.91 Å, 2 Cu at 1.97–2.05 Å
Volume 193.6 Å³ per formula unit, formation energy -1.230 eV/atom

### Mg4Cu5Te3O18
Space group P-1 (No. 2), 60 atoms in the conventional cell
Cell: a = 8.562 Å, b = 8.664 Å, c = 10.195 Å, α = 84.00 °, β = 84.20 °, γ = 61.26 °
Mg ×2 at 0.1626 0.9322 0.4210; neighbours 4 O at 1.92–1.96 Å
Mg ×2 at 0.1411 0.3252 0.5280; neighbours 5 O at 1.92–2.13 Å
Mg ×2 at 0.5654 0.3359 0.0769; neighbours 4 O at 1.94–1.97 Å
Mg ×2 at 0.1762 0.3591 0.9751; neighbours 5 O at 1.93–2.12 Å
Cu ×2 at 0.1844 0.0147 0.7655; neighbours 5 O at 1.90–2.30 Å
Cu ×2 at 0.5170 0.6798 0.2613; neighbours 5 O at 1.91–2.35 Å
Cu ×2 at 0.3600 0.4717 0.4501; neighbours 6 O at 1.90–2.45 Å
Cu ×2 at 0.9663 0.8640 0.9481; neighbours 5 O at 1.93–2.15 Å
Cu ×2 at 0.6721 0.8326 0.7463; neighbours 6 O at 1.96–2.27 Å
Te ×2 at 0.8374 0.3509 0.7965; neighbours 6 O at 1.88–1.99 Å
Te ×1 at 0.5000 0.0000 0.5000; neighbours 6 O at 1.91–1.93 Å
Te ×1 at 0.5000 0.0000 0.0000; neighbours 6 O at 1.89–1.94 Å
Te ×2 at 0.8529 0.3354 0.2963; neighbours 6 O at 1.89–1.99 Å
O ×2 at 0.6194 0.4194 0.9004; neighbours 1 Te at 1.90 Å, 2 Mg at 1.96 Å
O ×2 at 0.2591 0.0967 0.9468; neighbours 1 Te at 1.93 Å, 2 Cu at 2.00–2.30 Å, 1 Mg at 2.07 Å
O ×2 at 0.0777 0.2358 0.1957; neighbours 1 Te at 1.92 Å, 2 Cu at 1.93–2.06 Å
O ×2 at 0.5763 0.0673 0.3318; neighbours 1 Te at 1.91 Å, 2 Cu at 2.01–2.08 Å
O ×2 at 0.4081 0.2374 0.5516; neighbours 1 Te at 1.93 Å, 2 Cu at 2.05–2.35 Å, 1 Mg at 2.06 Å
O ×2 at 0.4340 0.9072 0.1588; neighbours 1 Te at 1.89 Å, 2 Cu at 1.96–2.27 Å
O ×2 at 0.9266 0.4277 0.4224; neighbours 1 Te at 1.89 Å, 2 Mg at 1.99–2.04 Å, 1 Cu at 2.45 Å
O ×2 at 0.5871 0.7766 0.9207; neighbours 1 Te at 1.94 Å, 1 Cu at 1.96 Å, 2 Mg at 1.97–2.12 Å
O ×2 at 0.2770 0.7174 0.3304; neighbours 1 Mg at 1.92 Å, 2 Cu at 1.98–2.17 Å, 1 Te at 1.99 Å
O ×2 at 0.0520 0.2474 0.6876; neighbours 1 Te at 1.90 Å, 1 Cu at 1.90 Å, 1 Mg at 1.92 Å
O ×2 at 0.9474 0.1166 0.8848; neighbours 1 Te at 1.94 Å, 3 Cu at 1.98–2.15 Å
O ×2 at 0.2470 0.4547 0.8148; neighbours 1 Te at 1.89 Å, 1 Cu at 1.91 Å, 1 Mg at 1.93 Å
O ×2 at 0.3844 0.5520 0.6173; neighbours 1 Te at 1.94 Å, 3 Cu at 1.97–2.14 Å
O ×2 at 0.2580 0.4324 0.3082; neighbours 1 Te at 1.90 Å, 2 Cu at 1.90–2.19 Å
O ×2 at 0.9167 0.1210 0.4007; neighbours 1 Te at 1.90 Å, 2 Mg at 1.96 Å
O ×2 at 0.7300 0.9141 0.5712; neighbours 1 Te at 1.93 Å, 1 Cu at 1.96 Å, 2 Mg at 1.96–2.13 Å
O ×2 at 0.9285 0.4267 0.9221; neighbours 1 Te at 1.88 Å, 2 Mg at 1.99–2.03 Å
O ×2 at 0.2137 0.7782 0.8322; neighbours 1 Mg at 1.94 Å, 1 Te at 1.99 Å, 2 Cu at 1.99–2.14 Å
Volume 329.2 Å³ per formula unit, formation energy -1.591 eV/atom

### MgCu2Te2O8
Space group Cm (No. 8), 26 atoms in the conventional cell
Cell: a = 11.093 Å, b = 5.756 Å, c = 6.470 Å, β = 124.26 °
Mg ×2 at 0.8485 0.0000 0.0505; neighbours 4 O at 1.96–2.27 Å
Cu ×4 at 0.7483 0.2507 0.4957; neighbours 5 O at 1.92–2.37 Å
Te ×2 at 0.0067 0.5000 0.9926; neighbours 6 O at 1.88–2.01 Å
Te ×2 at 0.9985 0.5000 0.5178; neighbours 4 O at 1.94–2.25 Å
O ×2 at 0.2999 0.0000 0.7508; neighbours 1 Te at 1.92 Å, 2 Cu at 2.01 Å
O ×4 at 0.0256 0.2814 0.7699; neighbours 2 Te at 1.94–2.01 Å
O ×2 at 0.7855 0.5000 0.3408; neighbours 2 Cu at 1.92 Å, 1 Te at 1.96 Å
O ×2 at 0.2399 0.5000 0.6849; neighbours 2 Cu at 1.93 Å, 1 Mg at 1.96 Å, 1 Te at 2.25 Å
O ×4 at 0.9955 0.7466 0.1716; neighbours 1 Te at 1.88 Å, 1 Mg at 1.99 Å, 1 Cu at 2.37 Å
O ×2 at 0.7196 0.0000 0.2255; neighbours 1 Te at 1.96 Å, 2 Cu at 2.15 Å, 1 Mg at 2.27 Å
Volume 170.7 Å³ per formula unit, formation energy -1.203 eV/atom